## Relaxed crystal structure (calculated, ±0.05 eV/atom)

LaCr2Si2C
Space group P4/mmm (No. 123), 6 atoms in the conventional cell
Cell: a = 4.022 Å, c = 5.417 Å
La ×1 at 0.5000 0.5000 0.0000; neighbours 2 C at 2.71 Å, 8 Si at 3.11 Å, 8 Cr at 3.37 Å, 4 La at 4.02 Å
Cr ×2 at 0.5000 0.0000 0.5000; neighbours 2 C at 2.01 Å, 4 Si at 2.48 Å, 4 Cr at 2.84 Å, 4 La at 3.37 Å
Si ×2 at 0.0000 0.0000 0.7665; neighbours 4 Cr at 2.48 Å, 1 Si at 2.53 Å, 4 La at 3.11 Å
C ×1 at 0.5000 0.5000 0.5000; neighbours 4 Cr at 2.01 Å, 2 La at 2.71 Å
Volume 87.6 Å³ per formula unit, formation energy -0.438 eV/atom
Same arrangement of atoms: CeCr2Si2C, PrCr2Si2C